## Crystal structure (calculated, from a machine-learned potential, ±0.03 eV/atom)

### Li5CoMn2O8
Space group Cm (No. 8), 32 atoms in the conventional cell
Cell: a = 9.568 Å, b = 2.817 Å, c = 9.924 Å, β = 99.90 °
Li ×2; neighbours 6 O at 1.91–2.22 Å
Li ×2; neighbours 6 O at 1.96–2.26 Å
Li ×2; neighbours 6 O at 1.90–2.43 Å
Li ×2; neighbours 6 O at 1.98–2.13 Å
Li ×2; neighbours 6 O at 1.95–2.18 Å
Mn ×2; neighbours 6 O at 1.86–1.95 Å, 2 Mn at 2.82 Å
Mn ×2; neighbours 6 O at 1.73–2.12 Å, 2 Mn at 2.82 Å
Co ×2; neighbours 6 O at 1.83–2.06 Å
O ×2; neighbours 2 Mn at 1.91 Å, 1 Co at 2.06 Å, 3 Li at 2.13–2.18 Å
O ×2; neighbours 2 Co at 1.88 Å, 4 Li at 1.91–2.17 Å
O ×2; neighbours 1 Mn at 1.73 Å, 5 Li at 1.97–2.18 Å
O ×2; neighbours 3 Mn at 1.95–1.97 Å, 3 Li at 2.07–2.43 Å
O ×2; neighbours 1 Mn at 1.86 Å, 2 Co at 1.98 Å, 3 Li at 2.03–2.26 Å
O ×2; neighbours 1 Co at 1.83 Å, 5 Li at 1.90–1.99 Å
O ×2; neighbours 2 Mn at 1.88 Å, 4 Li at 1.98–2.21 Å
O ×2; neighbours 3 Mn at 1.92–2.12 Å, 3 Li at 2.13–2.22 Å
Volume 131.7 Å³ per formula unit, formation energy -1.996 eV/atom

* * *

## Crystal structures (±6 kJ/mol per atom)

LiH2N
Space group P4_2/ncm (No. 138), 16 atoms in the conventional cell, origin choice 2
Cell: a = 3.555 Å, c = 9.587 Å
Li ×4 at 0.2500 0.7500 0.5000; neighbours 4 N at 2.07 Å
H ×8 at 0.5951 0.5951 0.1804; neighbours 1 N at 1.02 Å
N ×4 at 0.2500 0.2500 0.8888; neighbours 2 H at 1.02 Å, 4 Li at 2.07 Å
Volume 30.3 Å³ per formula unit, formation energy -196 kJ/mol

---

GePClO2
Space group Pnma (No. 62), 20 atoms in the conventional cell
Cell: a = 7.602 Å, b = 5.272 Å, c = 9.799 Å
Ge ×4 at 0.0895 0.7500 0.6569; neighbours 2 O at 1.97 Å, 1 Cl at 2.33 Å
P ×4 at 0.0329 0.2500 0.8628; neighbours 2 O at 1.52 Å
Cl ×4 at 0.8297 0.7500 0.5306; neighbours 1 Ge at 2.33 Å
O ×8 at 0.9952 0.4865 0.7794; neighbours 1 P at 1.52 Å, 1 Ge at 1.97 Å
Volume 98.2 Å³ per formula unit, formation energy -645 kJ/mol

---

RbNp3
Space group Pm-3m (No. 221), 4 atoms in the conventional cell
Cell: a = 5.083 Å
Rb ×1 at 0.0000 0.0000 0.0000; neighbours 12 Np at 3.59 Å, 6 Rb at 5.08 Å
Np ×3 at 0.0000 0.5000 0.5000; neighbours 8 Np at 3.59 Å, 4 Rb at 3.59 Å
Volume 131.3 Å³ per formula unit, formation energy 457 kJ/mol
Same arrangement of atoms: CeNd3, ErPt3, ZrPd3, ScPt3

---

Mg14CoTiO16
Space group P4/mmm (No. 123), 32 atoms in the conventional cell
Cell: a = 8.416 Å, c = 4.198 Å
Mg ×2 at 0.5000 0.0000 0.0000; neighbours 6 O at 2.00–2.15 Å
Mg ×4 at 0.5000 0.7452 0.5000; neighbours 6 O at 2.06–2.14 Å
Mg ×4 at 0.0000 0.7445 0.5000; neighbours 6 O at 2.06–2.15 Å
Mg ×4 at 0.7431 0.7431 0.0000; neighbours 6 O at 2.05–2.16 Å
Ti ×1 at 0.0000 0.0000 0.0000; neighbours 6 O at 2.06–2.10 Å
Co ×1 at 0.5000 0.5000 0.0000; neighbours 6 O at 2.10–2.21 Å
O ×4 at 0.7624 0.5000 0.0000; neighbours 5 Mg at 2.00–2.10 Å, 1 Co at 2.21 Å
O ×4 at 0.7551 0.0000 0.0000; neighbours 1 Ti at 2.06 Å, 5 Mg at 2.10–2.16 Å
O ×4 at 0.7509 0.7509 0.5000; neighbours 6 Mg at 2.10–2.11 Å
O ×1 at 0.5000 0.5000 0.5000; neighbours 4 Mg at 2.06 Å, 2 Co at 2.10 Å
O ×2 at 0.5000 0.0000 0.5000; neighbours 6 Mg at 2.06–2.14 Å
O ×1 at 0.0000 0.0000 0.5000; neighbours 2 Ti at 2.10 Å, 4 Mg at 2.15 Å
Volume 297.4 Å³ per formula unit, formation energy -9103 kJ/mol
Same arrangement of atoms: SrMg14CrO16, CaMg14CdO16, Mg14ZnNiO16, SrMg14FeO16

---

Zn3Fe2C12N12
Space group R-3c (No. 167), 174 atoms in the conventional cell
Cell: a = 12.758 Å, c = 32.316 Å
Zn ×18 at 0.9560 0.3333 0.0833; neighbours 4 N at 1.96 Å
Fe ×12 at 0.3333 0.6667 0.0207; neighbours 6 C at 1.92 Å
C ×36 at 0.1299 0.1147 0.3195; neighbours 1 N at 1.16 Å, 1 Fe at 1.93 Å
C ×36 at 0.4687 0.7856 0.2811; neighbours 1 N at 1.16 Å, 1 Fe at 1.92 Å
N ×36 at 0.5536 0.8603 0.2643; neighbours 1 C at 1.16 Å, 1 Zn at 1.96 Å
N ×36 at 0.6890 0.5373 0.0363; neighbours 1 C at 1.16 Å, 1 Zn at 1.97 Å
Volume 759.3 Å³ per formula unit, formation energy 664 kJ/mol
Same arrangement of atoms: Zn3Co2C12N12

---

YNb2NO5
Space group P2_1 (No. 4), 36 atoms in the conventional cell
Cell: a = 5.605 Å, b = 5.245 Å, c = 14.836 Å, β = 90.21 °
Y ×2 at 0.4906 0.2492 0.7487; neighbours 6 O at 2.31–2.53 Å, 2 N at 2.37–2.55 Å
Y ×2 at 0.0170 0.7461 0.7503; neighbours 6 O at 2.29–2.55 Å, 2 N at 2.33–2.35 Å
Nb ×2 at 0.5770 0.8289 0.5856; neighbours 5 O at 1.82–2.26 Å, 1 N at 2.02 Å
Nb ×2 at 0.9384 0.3038 0.5860; neighbours 5 O at 1.85–2.30 Å, 1 N at 1.89 Å
Nb ×2 at 0.4327 0.1882 0.0833; neighbours 6 O at 1.82–2.20 Å
Nb ×2 at 0.0508 0.6726 0.0870; neighbours 1 N at 1.76 Å, 5 O at 1.98–2.48 Å
N ×2 at 0.8175 0.0341 0.6574; neighbours 2 Nb at 1.89–2.02 Å, 2 Y at 2.33–2.55 Å
N ×2 at 0.8268 0.5829 0.1635; neighbours 1 Nb at 1.76 Å, 2 Y at 2.35–2.37 Å
O ×2 at 0.1704 0.4238 0.6638; neighbours 1 Nb at 1.85 Å, 2 Y at 2.29–2.37 Å
O ×2 at 0.3397 0.9172 0.6632; neighbours 1 Nb at 1.82 Å, 2 Y at 2.31–2.40 Å
O ×2 at 0.6920 0.5353 0.6578; neighbours 2 Nb at 1.98–2.13 Å, 2 Y at 2.31–2.53 Å
O ×2 at 0.6136 0.1490 0.5086; neighbours 3 Nb at 1.99–2.30 Å
O ×2 at 0.8781 0.6453 0.5084; neighbours 3 Nb at 1.93–2.26 Å
O ×2 at 0.6574 0.0834 0.1640; neighbours 1 Nb at 1.82 Å, 2 Y at 2.33–2.38 Å
O ×2 at 0.3114 0.4629 0.1595; neighbours 2 Nb at 1.96–2.12 Å, 2 Y at 2.31–2.55 Å
O ×2 at 0.1903 0.9670 0.1575; neighbours 2 Nb at 2.02–2.10 Å, 2 Y at 2.32–2.53 Å
O ×2 at 0.3944 0.8670 0.0075; neighbours 3 Nb at 1.91–2.48 Å
O ×2 at 0.1183 0.3433 0.0134; neighbours 3 Nb at 1.98–2.20 Å
Volume 109.0 Å³ per formula unit, formation energy -2484 kJ/mol